## Relaxed crystal structure (calculated, ±3 kJ/mol per atom)

### PbS
Space group P1 (No. 1), 4 atoms in the conventional cell
Cell: a = 4.159 Å, b = 4.183 Å, c = 15.390 Å, α = 86.70 °, β = 86.83 °, γ = 89.99 °
Pb ×1 at 0.2313 0.2448 0.0934; neighbours 5 S at 2.63–3.05 Å
Pb ×1 at 0.7695 0.7842 0.9066; neighbours 5 S at 2.63–3.05 Å
S ×1 at 0.7336 0.7191 0.0779; neighbours 5 Pb at 2.63–3.05 Å
S ×1 at 0.2656 0.2520 0.9221; neighbours 5 Pb at 2.63–3.05 Å
Volume 133.4 Å³ per formula unit, formation energy -69 kJ/mol